# Mixtures of solids and their lowest-energy products at 0 K (computed)

RuBr3 + CaBr2: no products of lower energy found

SiTe2 + 2 BaTe = Ba2SiTe4
Formation energies (eV): SiTe2 0.077; BaTe -4.203; Ba2SiTe4 -8.906.
ΔE = 1×(-8.906) − 1×(0.077) − 2×(-4.203) ≈ -0.58 ± 0.2 eV

11 Na2O + 11 CoO = Co + 2 Na10Co4O9 + 2 NaCoO2
Formation energies (eV): Na2O -4.29; CoO -2.41; Co 0.00; Na10Co4O9 -33.26; NaCoO2 -6.40.
ΔE = 1×(0.00) + 2×(-33.26) + 2×(-6.40) − 11×(-4.29) − 11×(-2.41) = -5.62 ± 0.8 eV

3 Sb2S3 + 5 P2S3 = 4 P + 6 SbPS4
Formation energies (eV): Sb2S3 -1.527; P2S3 -1.053; P 0.000; SbPS4 -1.868.
ΔE = 4×(0.000) + 6×(-1.868) − 3×(-1.527) − 5×(-1.053) ≈ -1.36 ± 1.4 eV

6 PdS + 7 Al = 3 Pd2Al + 2 Al2S3
Formation energies (eV): PdS -0.8811; Al 0.0000; Pd2Al -2.6265; Al2S3 -6.6146.
ΔE = 3×(-2.6265) + 2×(-6.6146) − 6×(-0.8811) − 7×(0.0000) ≈ -15.82 ± 0.6 eV

GeSe2 + PdSe2: no products of lower energy found

---

SrS + Cr: no products of lower energy found
HgF2 + PtF4: no products of lower energy found

---

Pm2O3 + BaO: no products of lower energy found

Ho2O3 + Li: no products of lower energy found

UO3 + K -> KUO3
Formation energies (eV): UO3 -12.88; K 0.00; KUO3 -15.91.
ΔE = 1×(-15.91) − 1×(-12.88) − 1×(0.00) = -3.03 ± 0.1 eV

Ac2O3 + Ag2O: no products of lower energy found

CeSe2 + Cr2Se3: no products of lower energy found

Au2O3 + 3 Sr -> 2 Au + 3 SrO
Formation energies (eV): Au2O3 -0.3190; Sr 0.0000; Au 0.0000; SrO -6.1477.
ΔE = 2×(0.0000) + 3×(-6.1477) − 1×(-0.3190) − 3×(0.0000) ≈ -18.12 ± 0.16 eV

Cs2Se + Re: no products of lower energy found

BaCl2 + CuCl2: no products of lower energy found

OsS2 + TcS2: no products of lower energy found

MoTe2 + SrTe: no products of lower energy found